# Polymorphs of Cs2CdBr4 (computed, ±7 meV/atom)

A) P2_1/c, 271.2 Å³ per formula unit, energy above the lowest 0 meV/atom; a = 7.682 Å, b = 10.095 Å, c = 15.786 Å, β = 117.6 °
   Cs (0.374, 0.385, 0.606): 9 Br at 3.58–4.64 Å
   Cs (0.953, 0.510, 0.176): 9 Br at 3.55–4.41 Å
   Cd (0.668, 0.280, 0.925): 4 Br at 2.56–2.59 Å
   Br (0.682, 0.533, 0.920): 1 Cd at 2.56 Å, 5 Cs at 3.58–4.64 Å
   Br (0.883, 0.167, 0.088): 1 Cd at 2.59 Å, 5 Cs at 3.68–4.09 Å
   Br (0.320, 0.184, 0.869): 1 Cd at 2.58 Å, 4 Cs at 3.61–3.74 Å
   Br (0.768, 0.190, 0.801): 1 Cd at 2.58 Å, 4 Cs at 3.55–3.78 Å

B) Pnma, 272.7 Å³ per formula unit, energy above the lowest 3 meV/atom; a = 10.179 Å, b = 7.765 Å, c = 13.800 Å
   Cs (0.619, 0.750, 0.420): 10 Br at 3.59–4.72 Å
   Cs (0.479, 0.750, 0.829): 9 Br at 3.59–4.06 Å
   Cd (0.722, 0.750, 0.077): 4 Br at 2.56–2.59 Å
   Br (0.471, 0.750, 0.094): 1 Cd at 2.56 Å, 4 Cs at 3.59–4.06 Å
   Br (0.818, 0.750, 0.903): 1 Cd at 2.59 Å, 5 Cs at 3.59–3.94 Å
   Br (0.829, 0.485, 0.155): 1 Cd at 2.57 Å, 5 Cs at 3.59–4.72 Å

# Lowest-energy products of mixtures of solids, 0 K

CdBr2 + TmBr3: no products of lower energy found

5 GeF4 + 4 Nb ⟶ 5 Ge + 4 NbF5
Formation energies (kJ/mol): GeF4 -1236.2; Nb 0.0; Ge 0.0; NbF5 -1829.9.
ΔE = 5×(0.0) + 4×(-1829.9) − 5×(-1236.2) − 4×(0.0) ≈ -1139 ± 60 kJ/mol

SrS + PdS: no products of lower energy found

WO2 + Ru: no products of lower energy found

FeBr2 + 2 K ⟶ Fe + 2 KBr
Formation energies (kJ/mol): FeBr2 -234; K 0; Fe 0; KBr -387.
ΔE = 1×(0) + 2×(-387) − 1×(-234) − 2×(0) = -540 ± 10 kJ/mol

2 PdBr2 + Ti ⟶ 2 Pd + TiBr4
Formation energies (kJ/mol): PdBr2 -112; Ti 0; Pd 0; TiBr4 -606.
ΔE = 2×(0) + 1×(-606) − 2×(-112) − 1×(0) = -382 ± 13 kJ/mol

CdBr2 + CoBr2: no products of lower energy found
6 VF5 + 10 Eu ⟶ V + 10 EuF2 + 5 VF2   -7262 ± 80 kJ/mol
Pm2S3 + Ag: no products of lower energy found

# Crystal structures (±3 kJ/mol per atom)

### Cs2CdBr4
Space group P2_1/c (No. 14), 28 atoms in the conventional cell
Cell: a = 7.682 Å, b = 10.095 Å, c = 15.786 Å, β = 117.60 °
Cs ×4 at 0.3739 0.3851 0.6064
Cs ×4 at 0.9534 0.5100 0.1761
Cd ×4 at 0.6681 0.2802 0.9250
Br ×4 at 0.6819 0.5331 0.9203
Br ×4 at 0.8828 0.1670 0.0875
Br ×4 at 0.3204 0.1845 0.8695
Br ×4 at 0.7684 0.1903 0.8008
Volume 271.2 Å³ per formula unit, formation energy -1124 kJ/mol

---

### CsCdBr3
Space group Pm-3m (No. 221), 5 atoms in the conventional cell
Cell: a = 5.457 Å
Cs ×1 at 0.5000 0.5000 0.5000
Cd ×1 at 0.0000 0.0000 0.0000
Br ×3 at 0.5000 0.0000 0.0000
Volume 162.5 Å³ per formula unit, formation energy -716 kJ/mol

# Lowest-energy products of mixtures of solids, 0 K

CdBr2 + CoBr2: no products of lower energy found

CsF + AsF5 ⟶ CsAsF6
Formation energies (kcal/mol): CsF -133; AsF5 -305; CsAsF6 -492.
ΔE = 1×(-492) − 1×(-133) − 1×(-305) = -54 ± 1.3 kcal/mol

TmN + Sr3N2: no products of lower energy found

ThF4 + MoF6: no products of lower energy found

# Reaction energies between solids at 0 K

3 CdBr2 + 2 ScN -> Cd3N2 + 2 ScBr3
Formation energies (kJ/mol): CdBr2 −305.3; ScN −412.1; Cd3N2 228.5; ScBr3 −711.1.
ΔE = 1×(228.5) + 2×(−711.1) − 3×(−305.3) − 2×(−412.1) ≈ 546 ± 40 kJ/mol

3 CaO + 2 LuCl3 -> 3 CaCl2 + Lu2O3
Formation energies (kJ/mol): CaO −635.3; LuCl3 −953.2; CaCl2 −800.9; Lu2O3 −1917.4.
ΔE = 3×(−800.9) + 1×(−1917.4) − 3×(−635.3) − 2×(−953.2) ≈ −508 ± 20 kJ/mol

Na2O + CdI2 -> 2 NaI + CdO
Formation energies (kJ/mol): Na2O −414; CdI2 −206; NaI −290; CdO −257.
ΔE = 2×(−290) + 1×(−257) − 1×(−414) − 1×(−206) = −217 ± 10 kJ/mol